# Lowest-energy products of mixtures of solids, 0 K (calculated)

21 In2Te3 + 5 Tb2Te3 ⟶ 6 In7Te10 + 2 Tb5Te9
Formation energies (eV): In2Te3 -1.9667; Tb2Te3 -8.1573; In7Te10 -6.8797; Tb5Te9 -21.0330.
ΔE = 6×(-6.8797) + 2×(-21.0330) − 21×(-1.9667) − 5×(-8.1573) ≈ -1.26 ± 1.2 eV

CoCl2 + HCl: no products of lower energy found

MoF6 + CdF2: no products of lower energy found

6 HCl + 2 Al ⟶ 3 H2 + 2 AlCl3
Formation energies (eV): HCl -1.240; Al 0.000; H2 0.000; AlCl3 -7.366.
ΔE = 3×(0.000) + 2×(-7.366) − 6×(-1.240) − 2×(0.000) ≈ -7.29 ± 0.7 eV

* * *

AcN + Er = Ac + ErN   -152 ± 20 kJ/mol
MgBr2 + Fe: no products of lower energy found
In2S3 + 2 Tb = 2 In + Tb2S3   -798 ± 20 kJ/mol
PrI3 + Pb: no products of lower energy found
BeSe + PtSe2: no products of lower energy found
DyCl3 + Hg2Cl2: no products of lower energy found